## Relaxed crystal structures (computed, from a machine-learned potential, ±1.2 kcal/mol per atom)

### Li7Co3Mn2O12
Space group C2/m (No. 12), 48 atoms in the conventional cell
Cell: a = 9.500 Å, b = 2.812 Å, c = 14.670 Å, β = 100.33 °
Li ×4 at 0.2574 0.5000 0.9254; neighbours 6 O at 1.97–2.24 Å
Li ×4 at 0.7462 0.0000 0.2520; neighbours 6 O at 1.99–2.10 Å
Li ×4 at 0.7490 0.5000 0.4169; neighbours 6 O at 2.05–2.10 Å
Li ×2 at 0.5000 0.0000 0.0000; neighbours 6 O at 2.03–2.06 Å
Mn ×4 at 0.0063 0.0000 0.8372; neighbours 6 O at 1.77–2.02 Å, 2 Mn at 2.81 Å
Co ×4 at 0.9994 0.5000 0.3350; neighbours 6 O at 1.91 Å
Co ×2 at 0.0000 0.0000 0.5000; neighbours 6 O at 1.91 Å
O ×4 at 0.1121 0.5000 0.7872; neighbours 1 Co at 1.91 Å, 2 Mn at 1.95 Å, 3 Li at 2.10–2.24 Å
O ×4 at 0.1212 0.0000 0.9466; neighbours 1 Mn at 1.77 Å, 5 Li at 1.97–2.06 Å
O ×4 at 0.6095 0.0000 0.1322; neighbours 2 Mn at 1.89 Å, 4 Li at 1.99–2.16 Å
O ×4 at 0.1084 0.0000 0.2930; neighbours 2 Co at 1.91 Å, 1 Mn at 2.02 Å, 3 Li at 2.05–2.08 Å
O ×4 at 0.1089 0.5000 0.4576; neighbours 3 Co at 1.91 Å, 3 Li at 2.08–2.10 Å
O ×4 at 0.1097 0.0000 0.6226; neighbours 3 Co at 1.91 Å, 3 Li at 2.09 Å
Volume 192.8 Å³ per formula unit, formation energy -1087 kcal/mol

### Ta5P3
Space group Pnma (No. 62), 64 atoms in the conventional cell
Cell: a = 25.390 Å, b = 3.384 Å, c = 11.447 Å
Ta ×4 at 0.7237 0.7500 0.8733; neighbours 5 P at 2.42–2.58 Å, 10 Ta at 2.82–3.38 Å
Ta ×4 at 0.6528 0.2500 0.4408; neighbours 5 P at 2.46–2.54 Å, 10 Ta at 3.00–3.38 Å
Ta ×4 at 0.4547 0.7500 0.6920; neighbours 4 P at 2.48–2.65 Å, 10 Ta at 2.84–3.38 Å
Ta ×4 at 0.5362 0.2500 0.5830; neighbours 5 P at 2.52–2.94 Å, 11 Ta at 2.95–3.64 Å
Ta ×4 at 0.4997 0.7500 0.1096; neighbours 5 P at 2.53–2.89 Å, 11 Ta at 3.03–3.64 Å
Ta ×4 at 0.8232 0.7500 0.5402; neighbours 4 P at 2.48–2.68 Å, 10 Ta at 2.82–3.38 Å
Ta ×4 at 0.7610 0.7500 0.1513; neighbours 5 P at 2.52–2.81 Å, 11 Ta at 3.01–3.54 Å
Ta ×4 at 0.6367 0.7500 0.6545; neighbours 5 P at 2.49–2.84 Å, 10 Ta at 3.00–3.38 Å
Ta ×4 at 0.6244 0.7500 0.2133; neighbours 5 P at 2.56–2.94 Å, 11 Ta at 2.84–3.54 Å
Ta ×4 at 0.5994 0.7500 0.9334; neighbours 5 P at 2.46–2.61 Å, 10 Ta at 2.87–3.38 Å
P ×4 at 0.9268 0.7500 0.5846; neighbours 9 Ta at 2.51–2.89 Å
P ×4 at 0.8448 0.7500 0.3122; neighbours 8 Ta at 2.52–2.81 Å
P ×4 at 0.8017 0.7500 0.7512; neighbours 7 Ta at 2.42–2.59 Å
P ×4 at 0.7215 0.7500 0.4926; neighbours 8 Ta at 2.50–2.84 Å
P ×4 at 0.5786 0.7500 0.4496; neighbours 9 Ta at 2.49–2.94 Å
P ×4 at 0.5487 0.7500 0.7503; neighbours 7 Ta at 2.46–2.64 Å
Volume 123.0 Å³ per formula unit, formation energy -162 kcal/mol

* * *

## Relaxed crystal structure (±0.03 eV/atom)

### NaMn2O4
Space group Imma (No. 74), 28 atoms in the conventional cell
Cell: a = 5.797 Å, b = 5.870 Å, c = 9.037 Å
Na ×4 at 0.5000 0.7500 0.1146
Mn ×4 at 0.2500 0.7500 0.7500
Mn ×4 at 0.0000 0.0000 0.0000
O ×8 at 0.2158 0.7500 0.9647
O ×8 at 0.5000 0.5398 0.7444
Volume 76.9 Å³ per formula unit, formation energy -1.959 eV/atom